Crystal structures (calculated, ±0.03 eV/atom)

### CoLaAsO
Space group P4/nmm (No. 129), 8 atoms in the conventional cell, origin choice 2
Cell: a = 4.040 Å, c = 8.414 Å
La ×2 at 0.2500 0.2500 0.8541; neighbours 4 O at 2.36 Å, 4 As at 3.36 Å, 4 Co at 3.60 Å
Co ×2 at 0.2500 0.7500 0.5000; neighbours 4 As at 2.35 Å, 4 Co at 2.86 Å, 4 La at 3.60 Å
As ×2 at 0.2500 0.2500 0.3573; neighbours 4 Co at 2.35 Å, 4 La at 3.36 Å
O ×2 at 0.2500 0.7500 0.0000; neighbours 4 La at 2.36 Å
Volume 68.6 Å³ per formula unit, formation energy -2.026 eV/atom
Same arrangement of atoms: LaFePO, NdFeAsO, CeFeAsO, BaCdAsF

### Li4Co3Fe3Sn2O16
Space group Cm (No. 8), 56 atoms in the conventional cell
Cell: a = 9.933 Å, b = 5.764 Å, c = 9.489 Å, β = 90.61 °
Li ×2 at 0.8361 0.5000 0.1025; neighbours 4 O at 1.86–2.05 Å
Li ×2 at 0.4981 0.5000 0.0050; neighbours 4 O at 1.76–1.91 Å
Li ×2 at 0.4963 0.5000 0.5062; neighbours 4 O at 1.78–1.89 Å
Li ×2 at 0.1650 0.5000 0.6065; neighbours 4 O at 1.92–2.00 Å
Fe ×2 at 0.6690 0.5000 0.7859; neighbours 6 O at 1.88–1.91 Å
Fe ×4 at 0.0838 0.2545 0.2845; neighbours 6 O at 1.94–2.02 Å
Co ×4 at 0.9152 0.2541 0.7854; neighbours 6 O at 1.90–1.95 Å
Co ×2 at 0.3283 0.5000 0.2856; neighbours 6 O at 1.87–1.95 Å
Sn ×2 at 0.8337 0.5000 0.5093; neighbours 6 O at 1.99–2.15 Å
Sn ×2 at 0.1728 0.5000 0.0073; neighbours 6 O at 2.02–2.09 Å
O ×4 at 0.9156 0.2370 0.4017; neighbours 1 Li at 1.86 Å, 1 Co at 1.95 Å, 1 Sn at 2.00 Å, 1 Fe at 2.02 Å
O ×2 at 0.9815 0.5000 0.6693; neighbours 2 Co at 1.92 Å, 1 Li at 1.92 Å, 1 Sn at 2.10 Å
O ×2 at 0.8331 0.5000 0.8867; neighbours 1 Fe at 1.88 Å, 2 Co at 1.90 Å, 1 Li at 2.05 Å
O ×2 at 0.0000 0.0000 0.6936; neighbours 1 Li at 1.78 Å, 1 Fe at 1.88 Å, 2 Co at 1.91 Å
O ×2 at 0.4924 0.5000 0.1906; neighbours 1 Li at 1.76 Å, 1 Co at 1.87 Å, 2 Fe at 1.94 Å
O ×4 at 0.7560 0.2778 0.6716; neighbours 1 Fe at 1.89 Å, 1 Co at 1.91 Å, 1 Li at 1.94 Å, 1 Sn at 2.15 Å
O ×2 at 0.3441 0.5000 0.8942; neighbours 1 Li at 1.85 Å, 2 Co at 1.93 Å, 1 Sn at 2.02 Å
O ×2 at 0.6591 0.5000 0.4049; neighbours 1 Li at 1.89 Å, 1 Sn at 1.99 Å, 2 Fe at 2.00 Å
O ×4 at 0.2486 0.2761 0.1615; neighbours 1 Li at 1.90 Å, 1 Co at 1.91 Å, 1 Fe at 2.02 Å, 1 Sn at 2.09 Å
O ×2 at 0.1695 0.5000 0.3954; neighbours 1 Co at 1.90 Å, 2 Fe at 1.95 Å, 1 Li at 2.00 Å
O ×4 at 0.0827 0.2346 0.8944; neighbours 1 Fe at 1.91 Å, 1 Li at 1.91 Å, 1 Co at 1.95 Å, 1 Sn at 2.07 Å
O ×2 at 0.0174 0.5000 0.1517; neighbours 1 Li at 1.86 Å, 2 Fe at 2.00 Å, 1 Sn at 2.07 Å
Volume 271.6 Å³ per formula unit, formation energy -1.724 eV/atom